Crystal structures (computed, machine-learned potential, ±0.05 eV/atom)

Ca9B2C4Cl8
Space group Cmcm (No. 63), 92 atoms in the conventional cell
Cell: a = 11.555 Å, b = 13.346 Å, c = 12.065 Å
Ca ×4 at 0.5000 0.6211 0.2500; neighbours 2 B at 2.60 Å, 4 Cl at 2.82–3.42 Å, 4 C at 2.85 Å
Ca ×8 at 0.3145 0.1209 0.2500; neighbours 1 B at 2.45 Å, 2 C at 2.66 Å, 6 Cl at 2.76–3.43 Å
Ca ×16 at 0.8196 0.1509 0.9492; neighbours 2 C at 2.46–2.52 Å, 4 Cl at 2.80–2.96 Å
Ca ×8 at 0.5000 0.1578 0.9091; neighbours 2 C at 2.49 Å, 4 Cl at 2.71–3.00 Å, 2 B at 2.97 Å
B ×8 at 0.6665 0.7524 0.2500; neighbours 2 C at 1.45 Å, 4 Ca at 2.45–2.97 Å
C ×16 at 0.3302 0.2667 0.8685; neighbours 1 B at 1.45 Å, 5 Ca at 2.46–2.85 Å
Cl ×8 at 0.8394 0.9625 0.2500; neighbours 4 Ca at 2.76–2.85 Å
Cl ×4 at 0.5000 0.0116 0.7500; neighbours 4 Ca at 2.74–2.78 Å
Cl ×8 at 0.5000 0.2239 0.3784; neighbours 5 Ca at 2.71–2.98 Å
Cl ×8 at 0.3413 0.0000 0.0000; neighbours 6 Ca at 2.81–3.43 Å
Cl ×4 at 0.0000 0.0000 0.0000; neighbours 6 Ca at 2.96–3.42 Å
Volume 465.1 Å³ per formula unit, formation energy -1.608 eV/atom

---

Rb3Zr
Space group I4/mmm (No. 139), 8 atoms in the conventional cell
Cell: a = 6.327 Å, c = 11.457 Å
Rb ×4 at 0.5000 0.0000 0.7500; neighbours 4 Zr at 4.27 Å, 8 Rb at 4.27–4.47 Å
Rb ×2 at 0.5000 0.5000 0.0000; neighbours 8 Rb at 4.27 Å, 4 Zr at 4.47 Å
Zr ×2 at 0.5000 0.5000 0.5000; neighbours 12 Rb at 4.27–4.47 Å
Volume 229.3 Å³ per formula unit, formation energy 1.103 eV/atom
Same arrangement of atoms: Li3Ag, Pd3Zn